## Crystal structure (calculated, ±0.03 eV/atom)

TlBa2Ni2O7
Space group Pmm2 (No. 25), 12 atoms in the conventional cell
Cell: a = 3.609 Å, b = 13.141 Å, c = 3.615 Å
Ba ×2 at 0.5000 0.7108 0.5000
Tl ×1 at 0.0000 0.5000 0.9509
Ni ×2 at 0.0000 0.9064 0.0037
O ×1 at 0.5000 0.5000 0.5325
O ×2 at 0.0000 0.8792 0.5019
O ×2 at 0.5000 0.8791 0.9971
O ×2 at 0.0000 0.6572 0.0060
Volume 171.5 Å³ per formula unit, formation energy -1.373 eV/atom